Relaxed crystal structures (computed, from a machine-learned potential, ±0.05 eV per atom)

### Na5AlH8O8
Space group P4_32_12 (No. 96), 88 atoms in the conventional cell
Cell: a = 9.232 Å, c = 9.508 Å
Na ×8 at 0.3816 0.8687 0.4753; neighbours 6 O at 2.24–2.72 Å
Na ×8 at 0.1122 0.6333 0.5337; neighbours 6 O at 2.32–2.56 Å
Na ×4 at 0.8788 0.8788 0.5000; neighbours 6 O at 2.37–2.46 Å
Al ×4 at 0.1281 0.8719 0.2500; neighbours 6 O at 1.93 Å
H ×8 at 0.8839 0.9577 0.2152; neighbours 1 O at 0.96 Å
H ×8 at 0.3608 0.7853 0.1861; neighbours 1 O at 0.96 Å
H ×8 at 0.1362 0.9734 0.4825; neighbours 1 O at 0.96 Å
H ×8 at 0.6502 0.7647 0.4384; neighbours 1 O at 0.96 Å
O ×8 at 0.9196 0.8649 0.2447; neighbours 1 H at 0.96 Å, 1 Al at 1.93 Å, 3 Na at 2.41–2.67 Å
O ×8 at 0.3366 0.8742 0.2338; neighbours 1 H at 0.96 Å, 1 Al at 1.93 Å, 4 Na at 2.33–2.72 Å
O ×8 at 0.1319 0.8740 0.4540; neighbours 1 H at 0.96 Å, 1 Al at 1.94 Å, 3 Na at 2.31–2.38 Å
O ×8 at 0.6245 0.8590 0.4726; neighbours 1 H at 0.96 Å, 5 Na at 2.24–2.37 Å
Volume 202.6 Å³ per formula unit, formation energy -37.03 eV per formula unit

### LiNiOF
Space group P4/mmm (No. 123), 12 atoms in the conventional cell
Cell: a = 2.905 Å, c = 12.244 Å
Li ×2 at 0.0000 0.0000 0.6615; neighbours 5 F at 1.98–2.05 Å, 1 O at 2.04 Å
Li ×1 at 0.5000 0.5000 0.5000; neighbours 6 F at 1.93–2.05 Å
Ni ×2 at 0.5000 0.5000 0.8305; neighbours 5 O at 2.05–2.08 Å, 1 F at 2.12 Å
Ni ×1 at 0.0000 0.0000 0.0000; neighbours 6 O at 2.05–2.10 Å
O ×2 at 0.0000 0.0000 0.8284; neighbours 1 Li at 2.04 Å, 5 Ni at 2.05–2.10 Å
O ×1 at 0.5000 0.5000 0.0000; neighbours 6 Ni at 2.05–2.08 Å
F ×2 at 0.5000 0.5000 0.6576; neighbours 5 Li at 1.93–2.05 Å, 1 Ni at 2.12 Å
F ×1 at 0.0000 0.0000 0.5000; neighbours 6 Li at 1.98–2.05 Å
Volume 34.4 Å³ per formula unit, formation energy -8.72 eV per formula unit

### Ho3Rh2Ge2
Space group Pbcm (No. 57), 28 atoms in the conventional cell
Cell: a = 5.500 Å, b = 7.682 Å, c = 13.130 Å
Ho ×4 at 0.6299 0.2613 0.2500; neighbours 5 Ge at 2.97–3.29 Å, 4 Rh at 3.00–3.03 Å, 8 Ho at 3.47–4.10 Å
Ho ×8 at 0.1449 0.3977 0.1007; neighbours 4 Rh at 2.86–3.05 Å, 5 Ge at 2.94–3.34 Å, 8 Ho at 3.46–4.16 Å
Ge ×4 at 0.1291 0.1123 0.2500; neighbours 2 Rh at 2.53 Å, 7 Ho at 2.94–3.01 Å
Ge ×4 at 0.6624 0.2500 0.0000; neighbours 4 Rh at 2.55 Å, 8 Ho at 3.17–3.34 Å
Rh ×8 at 0.3720 0.0422 0.0918; neighbours 3 Ge at 2.53–2.56 Å, 6 Ho at 2.86–3.05 Å, 1 Rh at 2.87 Å
Volume 138.7 Å³ per formula unit, formation energy -7.04 eV per formula unit